# Crystal structures (computed, from a machine-learned potential, ±0.7 kcal/mol per atom)

Na4Bi2O5
Space group P2_1/c (No. 14), 44 atoms in the conventional cell
Cell: a = 8.701 Å, b = 6.096 Å, c = 16.132 Å, β = 119.42 °
Na ×4 at 0.7607 0.9605 0.9615; neighbours 4 O at 2.23–2.29 Å
Na ×4 at 0.3093 0.5306 0.9456; neighbours 4 O at 2.28–2.43 Å
Na ×4 at 0.3864 0.1036 0.9011; neighbours 5 O at 2.35–2.59 Å
Na ×4 at 0.9279 0.3325 0.9282; neighbours 4 O at 2.26–2.43 Å
Bi ×4 at 0.5314 0.5587 0.8321; neighbours 4 O at 2.03–2.71 Å
Bi ×4 at 0.9585 0.8131 0.8130; neighbours 3 O at 2.04–2.09 Å
O ×4 at 0.5237 0.7484 0.9359; neighbours 1 Bi at 2.06 Å, 5 Na at 2.29–2.51 Å
O ×4 at 0.6559 0.3008 0.9198; neighbours 1 Bi at 2.03 Å, 4 Na at 2.23–2.52 Å
O ×4 at 0.8676 0.7031 0.9025; neighbours 2 Bi at 2.07–2.71 Å, 3 Na at 2.26–2.43 Å
O ×4 at 0.0714 0.0995 0.8804; neighbours 1 Bi at 2.04 Å, 3 Na at 2.26–2.59 Å
O ×4 at 0.2803 0.4141 0.8023; neighbours 2 Bi at 2.09–2.18 Å, 2 Na at 2.31–2.35 Å
Volume 186.3 Å³ per formula unit, formation energy -371 kcal/mol

Na2BiO3
Space group C2 (No. 5), 24 atoms in the conventional cell
Cell: a = 5.904 Å, b = 10.050 Å, c = 5.755 Å, β = 110.02 °
Na ×2 at 0.5000 0.0798 0.0000; neighbours 6 O at 2.35–2.61 Å
Na ×2 at 0.5000 0.7488 0.0000; neighbours 6 O at 2.42–2.59 Å
Na ×2 at 0.5000 0.2373 0.5000; neighbours 6 O at 2.39–2.53 Å
Na ×2 at 0.5000 0.9075 0.5000; neighbours 6 O at 2.37–2.49 Å
Bi ×2 at 0.5000 0.4097 0.0000; neighbours 6 O at 2.18–2.64 Å
Bi ×2 at 0.5000 0.5811 0.5000; neighbours 6 O at 2.06–2.19 Å
O ×4 at 0.2086 0.0622 0.2523; neighbours 2 Bi at 2.18 Å, 4 Na at 2.39–2.61 Å
O ×4 at 0.2173 0.9310 0.7344; neighbours 2 Bi at 2.13–2.32 Å, 4 Na at 2.37–2.59 Å
O ×4 at 0.7763 0.2236 0.2795; neighbours 2 Bi at 2.06–2.64 Å, 4 Na at 2.35–2.42 Å
Volume 80.2 Å³ per formula unit, formation energy -210 kcal/mol

Na2Bi4O7
Space group C2/c (No. 15), 52 atoms in the conventional cell
Cell: a = 10.935 Å, b = 16.950 Å, c = 5.832 Å, β = 117.86 °
Na ×8 at 0.9286 0.4127 0.4364; neighbours 5 O at 2.28–2.46 Å
Bi ×8 at 0.6377 0.2491 0.1716; neighbours 4 O at 2.08–2.29 Å
Bi ×8 at 0.7991 0.0705 0.2220; neighbours 4 O at 2.04–2.36 Å
O ×8 at 0.6442 0.1411 0.9649; neighbours 2 Bi at 2.04–2.21 Å, 2 Na at 2.28–2.46 Å
O ×8 at 0.8136 0.1892 0.4457; neighbours 3 Bi at 2.10–2.36 Å
O ×8 at 0.3077 0.0160 0.1124; neighbours 2 Bi at 2.05–2.28 Å, 2 Na at 2.35–2.46 Å
O ×4 at 0.5000 0.1841 0.2500; neighbours 2 Bi at 2.08 Å, 2 Na at 2.31 Å
Volume 238.9 Å³ per formula unit, formation energy -402 kcal/mol

Na8Bi5O14
Space group P-1 (No. 2), 54 atoms in the conventional cell
Cell: a = 8.952 Å, b = 8.968 Å, c = 11.370 Å, α = 100.12 °, β = 106.29 °, γ = 112.04 °
Na ×2 at 0.3205 0.5466 0.9838; neighbours 6 O at 2.30–2.65 Å
Na ×1 at 0.0000 0.0000 0.0000; neighbours 6 O at 2.40–2.42 Å
Na ×2 at 0.3006 0.7834 0.7944; neighbours 6 O at 2.35–2.76 Å
Na ×2 at 0.6218 0.6919 0.8301; neighbours 6 O at 2.29–2.70 Å
Na ×2 at 0.9880 0.6199 0.8949; neighbours 6 O at 2.35–2.74 Å
Na ×2 at 0.5869 0.3009 0.7176; neighbours 6 O at 2.35–2.83 Å
Na ×2 at 0.5305 0.8828 0.6204; neighbours 6 O at 2.38–2.60 Å
Na ×2 at 0.8523 0.4354 0.5729; neighbours 6 O at 2.36–2.82 Å
Na ×1 at 0.5000 0.5000 0.5000; neighbours 6 O at 2.42–2.59 Å
Bi ×2 at 0.2909 0.1457 0.8629; neighbours 6 O at 1.97–2.22 Å
Bi ×2 at 0.9203 0.2254 0.7984; neighbours 6 O at 2.02–2.58 Å
Bi ×2 at 0.2264 0.3885 0.6569; neighbours 6 O at 2.04–2.83 Å
Bi ×2 at 0.8906 0.8101 0.6864; neighbours 6 O at 2.02–2.25 Å
Bi ×2 at 0.1861 0.9577 0.5330; neighbours 6 O at 2.13–2.78 Å
O ×2 at 0.4828 0.2084 0.0276; neighbours 1 Bi at 1.97 Å, 3 Na at 2.29–2.35 Å
O ×2 at 0.1533 0.2525 0.9533; neighbours 2 Bi at 2.18–2.22 Å, 4 Na at 2.40–2.74 Å
O ×2 at 0.4168 0.3792 0.8276; neighbours 2 Bi at 2.14–2.23 Å, 4 Na at 2.44–2.70 Å
O ×2 at 0.0898 0.4625 0.7721; neighbours 2 Bi at 2.20–2.23 Å, 4 Na at 2.40–2.70 Å
O ×2 at 0.8220 0.3443 0.8998; neighbours 1 Bi at 2.02 Å, 4 Na at 2.35–2.40 Å
O ×2 at 0.1197 0.8952 0.8569; neighbours 2 Bi at 2.15–2.17 Å, 3 Na at 2.40–2.48 Å
O ×2 at 0.3782 0.0352 0.7210; neighbours 2 Bi at 2.13–2.22 Å, 3 Na at 2.43–2.60 Å
O ×2 at 0.0632 0.0708 0.6914; neighbours 6 Bi at 2.17–2.83 Å
O ×2 at 0.3707 0.6204 0.6472; neighbours 1 Bi at 2.04 Å, 5 Na at 2.37–2.59 Å
O ×2 at 0.7956 0.9438 0.7898; neighbours 2 Bi at 2.09–2.32 Å, 3 Na at 2.39–2.42 Å
O ×2 at 0.7533 0.5831 0.7041; neighbours 1 Bi at 2.02 Å, 5 Na at 2.39–2.50 Å
O ×2 at 0.9855 0.2834 0.4178; neighbours 3 Bi at 2.10–2.69 Å, 3 Na at 2.36–2.82 Å
O ×2 at 0.3063 0.2179 0.4858; neighbours 3 Bi at 2.14–2.68 Å, 3 Na at 2.42–2.83 Å
O ×2 at 0.7092 0.1598 0.5817; neighbours 2 Bi at 2.15–2.46 Å, 4 Na at 2.36–2.59 Å
Volume 385.3 Å³ per formula unit, formation energy -859 kcal/mol

Na2BiO3
Space group P2_1 (No. 4), 24 atoms in the conventional cell
Cell: a = 6.798 Å, b = 4.769 Å, c = 10.070 Å, β = 90.97 °
Na ×2 at 0.6171 0.2405 0.7465; neighbours 6 O at 2.40–2.65 Å
Na ×2 at 0.1069 0.2442 0.7542; neighbours 6 O at 2.36–2.70 Å
Na ×2 at 0.6256 0.2439 0.4140; neighbours 6 O at 2.30–2.56 Å
Na ×2 at 0.1291 0.2492 0.0905; neighbours 6 O at 2.38–2.46 Å
Bi ×2 at 0.6489 0.2456 0.0777; neighbours 6 O at 2.03–2.88 Å
Bi ×2 at 0.1377 0.2223 0.4168; neighbours 6 O at 2.02–2.64 Å
O ×2 at 0.8962 0.2727 0.5662; neighbours 3 Bi at 2.16–2.64 Å, 3 Na at 2.36–2.65 Å
O ×2 at 0.4010 0.2894 0.9369; neighbours 3 Bi at 2.19–2.62 Å, 3 Na at 2.44–2.70 Å
O ×2 at 0.8504 0.2484 0.9315; neighbours 1 Bi at 2.03 Å, 5 Na at 2.39–2.52 Å
O ×2 at 0.3325 0.2509 0.5695; neighbours 1 Bi at 2.02 Å, 5 Na at 2.37–2.61 Å
O ×2 at 0.9189 0.2512 0.2768; neighbours 2 Bi at 2.04–2.69 Å, 4 Na at 2.38–2.45 Å
O ×2 at 0.3506 0.2418 0.2775; neighbours 2 Bi at 2.03–2.88 Å, 4 Na at 2.30–2.41 Å
Volume 81.6 Å³ per formula unit, formation energy -202 kcal/mol

Na11Bi5O16
Space group P1 (No. 1), 64 atoms in the conventional cell
Cell: a = 9.385 Å, b = 9.604 Å, c = 9.614 Å, α = 90.55 °, β = 90.30 °, γ = 90.35 °
Na: neighbours 6 O at 2.30–2.85 Å
Bi: neighbours 6 O at 2.03–2.89 Å
O: neighbours 4 to 6 Na at 2.30–2.85 Å, 0 to 2 Bi at 2.03–2.89 Å
Volume 433.2 Å³ per formula unit, formation energy -1053 kcal/mol

Na4Bi2O5
Space group Pnna (No. 52), 44 atoms in the conventional cell
Cell: a = 15.047 Å, b = 5.070 Å, c = 9.898 Å
Na ×8 at 0.0150 0.0183 0.3534; neighbours 5 O at 2.25–2.68 Å
Na ×4 at 0.1692 0.7500 0.2500; neighbours 4 O at 2.42–2.49 Å
Na ×4 at 0.2500 0.0000 0.5169; neighbours 4 O at 2.13–2.68 Å
Bi ×8 at 0.1169 0.0251 0.9593; neighbours 4 O at 2.04–2.63 Å
O ×8 at 0.0471 0.5379 0.3669; neighbours 2 Bi at 2.04–2.63 Å, 4 Na at 2.25–2.68 Å
O ×8 at 0.1108 0.4261 0.9716; neighbours 1 Bi at 2.04 Å, 3 Na at 2.13–2.27 Å
O ×4 at 0.2500 0.5000 0.4279; neighbours 2 Bi at 2.30 Å, 4 Na at 2.49–2.68 Å
Volume 188.8 Å³ per formula unit, formation energy -366 kcal/mol

Na3BiO3
Space group P-1 (No. 2), 56 atoms in the conventional cell
Cell: a = 9.883 Å, b = 10.074 Å, c = 11.618 Å, α = 115.15 °, β = 106.30 °, γ = 95.41 °
Na ×2 at 0.9149 0.5684 0.0868; neighbours 4 O at 2.23–2.34 Å
Na ×2 at 0.9244 0.6201 0.5004; neighbours 4 O at 2.27–2.34 Å
Na ×2 at 0.9709 0.1560 0.5789; neighbours 4 O at 2.31–2.51 Å
Na ×2 at 0.8420 0.4198 0.6713; neighbours 5 O at 2.28–2.94 Å
Na ×2 at 0.6932 0.6314 0.2403; neighbours 5 O at 2.35–2.74 Å
Na ×2 at 0.6927 0.9068 0.4443; neighbours 4 O at 2.29–2.37 Å
Na ×2 at 0.6877 0.1325 0.3558; neighbours 5 O at 2.31–2.49 Å
Na ×2 at 0.5156 0.7464 0.0691; neighbours 4 O at 2.28–2.36 Å
Na ×2 at 0.6033 0.4426 0.3949; neighbours 6 O at 2.39–2.55 Å
Na ×2 at 0.4811 0.1257 0.1148; neighbours 4 O at 2.27–2.40 Å
Na ×2 at 0.6458 0.5281 0.8501; neighbours 5 O at 2.29–2.77 Å
Na ×2 at 0.4688 0.7142 0.4469; neighbours 5 O at 2.29–2.42 Å
Bi ×2 at 0.8374 0.9201 0.1627; neighbours 3 O at 2.04 Å
Bi ×2 at 0.8127 0.3383 0.2095; neighbours 3 O at 2.05–2.09 Å
Bi ×2 at 0.7317 0.7581 0.6974; neighbours 3 O at 2.03–2.06 Å
Bi ×2 at 0.7111 0.1879 0.7633; neighbours 3 O at 2.02–2.08 Å
O ×2 at 0.9161 0.5646 0.2869; neighbours 1 Bi at 2.09 Å, 5 Na at 2.27–2.51 Å
O ×2 at 0.8587 0.9661 0.3578; neighbours 1 Bi at 2.05 Å, 4 Na at 2.30–2.49 Å
O ×2 at 0.8325 0.3575 0.3971; neighbours 1 Bi at 2.05 Å, 5 Na at 2.30–2.94 Å
O ×2 at 0.7373 0.6964 0.0773; neighbours 1 Bi at 2.04 Å, 4 Na at 2.28–2.38 Å
O ×2 at 0.6464 0.9843 0.1180; neighbours 1 Bi at 2.05 Å, 4 Na at 2.27–2.40 Å
O ×2 at 0.8406 0.4004 0.8666; neighbours 1 Bi at 2.02 Å, 4 Na at 2.23–2.42 Å
O ×2 at 0.6058 0.3697 0.1621; neighbours 1 Bi at 2.06 Å, 5 Na at 2.30–2.77 Å
O ×2 at 0.7223 0.7158 0.5049; neighbours 1 Bi at 2.06 Å, 5 Na at 2.30–2.74 Å
O ×2 at 0.7257 0.1600 0.5806; neighbours 1 Bi at 2.07 Å, 5 Na at 2.29–2.43 Å
O ×2 at 0.6559 0.5364 0.6483; neighbours 1 Bi at 2.06 Å, 5 Na at 2.29–2.55 Å
O ×2 at 0.4801 0.7399 0.2568; neighbours 1 Bi at 2.08 Å, 5 Na at 2.33–2.48 Å
O ×2 at 0.4663 0.1946 0.3228; neighbours 1 Bi at 2.03 Å, 4 Na at 2.27–2.39 Å
Volume 121.8 Å³ per formula unit, formation energy -250 kcal/mol

* * *

# Crystal structure

Na2BiO3
Space group Fdd2 (No. 43), 96 atoms in the conventional cell
Cell: a = 6.694 Å, b = 9.601 Å, c = 20.250 Å
Na ×8 at 0.7500 0.7500 0.5051
Na ×8 at 0.5000 0.5000 0.5809
Na ×8 at 0.7500 0.7500 0.6706
Na ×8 at 0.5000 0.5000 0.7497
Bi ×8 at 0.0000 0.5000 0.5854
Bi ×8 at 0.7500 0.2500 0.6679
O ×16 at 0.5023 0.2196 0.5874
O ×16 at 0.2284 0.5036 0.6584
O ×16 at 0.5294 0.2528 0.7597
Volume 81.3 Å³ per formula unit, formation energy -206 kcal/mol

* * *

# Polymorphs of NaBi5O8 (±2 kcal/mol)

a) Pc, 256.2 Å³ per formula unit, energy above the lowest 17.8 kcal/mol; a = 7.399 Å, b = 15.440 Å, c = 10.689 Å, β = 122.9 °
   Na: 4 to 5 O at 2.20–2.91 Å
   Bi: 3 to 5 O at 2.03–2.89 Å
   O: 2 to 4 Bi at 2.03–2.89 Å, 0 to 2 Na at 2.20–2.91 Å
b) P-1, 242.4 Å³ per formula unit, energy above the lowest 0.0 kcal/mol; a = 7.219 Å, b = 7.284 Å, c = 10.227 Å, α = 70.9 °, β = 73.0 °, γ = 81.1 °
   Na: 7 O at 2.30–2.93 Å
   Bi: 4 to 6 O at 2.06–2.85 Å
   O: 2 to 4 Bi at 2.06–2.85 Å, 0 to 2 Na at 2.30–2.93 Å

* * *

# Polymorphs of Na3Bi (±7 meV/atom)

a) Fm-3m, 108.5 Å³ per formula unit, relative energy 16 meV/atom
   Na: 10 Na at 3.28–3.79 Å, 4 Bi at 3.28 Å
   Na: 8 Na at 3.28 Å, 6 Bi at 3.79 Å
   Bi: 14 Na at 3.28–3.79 Å

b) P6_3/mmc, 120.5 Å³ per formula unit, relative energy 0 meV/atom
   Na: 4 Bi at 3.19–3.50 Å, 7 Na at 3.23–3.50 Å
   Na: 3 Bi at 3.11 Å, 6 Na at 3.50 Å
   Bi: 11 Na at 3.11–3.50 Å